# Relaxed crystal structures (computed, machine-learned potential, ±0.05 eV per atom)

### Nd2AgTl
Space group Fm-3m (No. 225), 16 atoms in the conventional cell
Cell: a = 7.563 Å
Nd ×8 at 0.7500 0.7500 0.7500; neighbours 4 Tl at 3.27 Å, 4 Ag at 3.27 Å, 6 Nd at 3.78 Å
Tl ×4 at 0.0000 0.0000 0.5000; neighbours 8 Nd at 3.27 Å
Ag ×4 at 0.0000 0.0000 0.0000; neighbours 8 Nd at 3.27 Å
Volume 108.2 Å³ per formula unit, formation energy -1.63 eV per formula unit
Same arrangement of atoms: Dy2PtCu, Ca2MgCd, BeTc2Si, Dy2HgIn

---

### SrSc2S4
Space group Pnma (No. 62), 28 atoms in the conventional cell
Cell: a = 11.595 Å, b = 3.769 Å, c = 13.622 Å
Sr ×4 at 0.7391 0.2500 0.8337; neighbours 8 S at 2.99–3.16 Å
Sc ×4 at 0.0600 0.2500 0.8903; neighbours 6 S at 2.54–2.61 Å
Sc ×4 at 0.0813 0.2500 0.4015; neighbours 6 S at 2.55–2.63 Å
S ×4 at 0.0872 0.2500 0.0750; neighbours 3 Sc at 2.54–2.59 Å, 2 Sr at 3.03 Å
S ×4 at 0.9725 0.2500 0.7158; neighbours 3 Sc at 2.55–2.58 Å, 2 Sr at 3.15–3.16 Å
S ×4 at 0.3766 0.2500 0.0269; neighbours 3 Sc at 2.57–2.59 Å, 2 Sr at 2.99 Å
S ×4 at 0.2039 0.7500 0.8394; neighbours 3 Sc at 2.61–2.63 Å, 2 Sr at 3.05 Å
Volume 148.8 Å³ per formula unit, formation energy -16.40 eV per formula unit

---

### Sb2NO6
Space group Pc (No. 7), 36 atoms in the conventional cell
Cell: a = 9.485 Å, b = 6.140 Å, c = 11.207 Å, β = 111.25 °
Sb ×2 at 0.8032 0.0063 0.6691; neighbours 3 O at 1.97–2.02 Å
Sb ×2 at 0.1736 0.5577 0.7865; neighbours 3 O at 1.91–2.13 Å
Sb ×2 at 0.8793 0.3649 0.5173; neighbours 5 O at 1.88–2.02 Å
Sb ×2 at 0.1124 0.9819 0.9516; neighbours 3 O at 1.95–2.04 Å
N ×2 at 0.6591 0.6750 0.3658; neighbours 3 O at 1.21–1.35 Å
N ×2 at 0.4043 0.3309 0.1929; neighbours 3 O at 1.21–1.33 Å
O ×2 at 0.9455 0.0667 0.5761; neighbours 2 Sb at 1.97–2.02 Å
O ×2 at 0.0075 0.6856 0.9195; neighbours 2 Sb at 1.93–2.04 Å
O ×2 at 0.9462 0.1399 0.8266; neighbours 2 Sb at 1.95–1.97 Å
O ×2 at 0.9814 0.5840 0.6344; neighbours 2 Sb at 1.88–2.00 Å
O ×2 at 0.1845 0.1360 0.3170; neighbours 2 Sb at 1.91–2.00 Å
O ×2 at 0.7205 0.7165 0.0763; neighbours 2 Sb at 1.92–2.00 Å
O ×2 at 0.7513 0.5164 0.3538; neighbours 1 N at 1.35 Å, 1 Sb at 2.02 Å
O ×2 at 0.2625 0.4029 0.1388; neighbours 1 N at 1.33 Å, 1 Sb at 2.13 Å
O ×2 at 0.6568 0.7075 0.4721; neighbours 1 N at 1.22 Å
O ×2 at 0.4665 0.2670 0.1229; neighbours 1 N at 1.21 Å
O ×2 at 0.5885 0.7723 0.2687; neighbours 1 N at 1.21 Å
O ×2 at 0.4579 0.3348 0.3110; neighbours 1 N at 1.23 Å
Volume 152.1 Å³ per formula unit, formation energy -7.91 eV per formula unit

---

### Li3Co2Si3O10
Space group Cc (No. 9), 72 atoms in the conventional cell
Cell: a = 9.151 Å, b = 5.414 Å, c = 16.616 Å, β = 97.36 °
Li ×4 at 0.8026 0.6266 0.2789; neighbours 4 O at 1.91–2.27 Å
Li ×4 at 0.7438 0.5939 0.9504; neighbours 4 O at 1.85–2.19 Å
Li ×4 at 0.1951 0.6328 0.2203; neighbours 4 O at 1.99–2.17 Å
Co ×4 at 0.3944 0.4133 0.4184; neighbours 5 O at 1.99–2.17 Å
Co ×4 at 0.0923 0.9049 0.0786; neighbours 5 O at 1.85–2.11 Å
Si ×4 at 0.9976 0.8875 0.7499; neighbours 4 O at 1.59–1.64 Å
Si ×4 at 0.9248 0.6017 0.5997; neighbours 4 O at 1.60–1.64 Å
Si ×4 at 0.0625 0.5917 0.9024; neighbours 4 O at 1.59–1.66 Å
O ×4 at 0.6194 0.5238 0.7046; neighbours 1 Si at 1.60 Å, 2 Li at 1.99–2.11 Å, 1 Co at 2.11 Å
O ×4 at 0.7754 0.4653 0.5632; neighbours 1 Si at 1.60 Å, 1 Co at 1.86 Å, 1 Li at 1.89 Å
O ×4 at 0.8937 0.7002 0.6895; neighbours 2 Si at 1.64 Å, 1 Li at 2.15 Å
O ×4 at 0.9553 0.8424 0.5470; neighbours 1 Si at 1.61 Å, 2 Co at 1.88–2.17 Å
O ×4 at 0.0569 0.8458 0.9555; neighbours 1 Si at 1.64 Å, 2 Co at 2.01–2.05 Å, 1 Li at 2.19 Å
O ×4 at 0.9036 0.5461 0.3939; neighbours 1 Si at 1.62 Å, 2 Li at 1.99–2.06 Å, 1 Co at 2.03 Å
O ×4 at 0.0939 0.6982 0.8124; neighbours 2 Si at 1.63–1.66 Å, 1 Li at 2.27 Å
O ×4 at 0.0643 0.5846 0.1117; neighbours 1 Si at 1.62 Å, 1 Co at 1.85 Å, 1 Li at 2.05 Å
O ×4 at 0.2031 0.4244 0.9304; neighbours 1 Si at 1.59 Å, 1 Li at 1.85 Å, 1 Co at 1.99 Å
O ×4 at 0.3813 0.5471 0.7913; neighbours 1 Si at 1.59 Å, 2 Li at 1.91–2.17 Å, 1 Co at 2.11 Å
Volume 204.1 Å³ per formula unit, formation energy -44.33 eV per formula unit

---

### Nd2Co3Ge5
Space group Ibam (No. 72), 40 atoms in the conventional cell
Cell: a = 9.778 Å, b = 11.739 Å, c = 5.794 Å
Nd ×8 at 0.7659 0.6350 0.5000; neighbours 10 Ge at 2.90–3.23 Å, 7 Co at 3.08–3.44 Å, 4 Nd at 3.97–4.29 Å
Co ×8 at 0.1064 0.3616 0.0000; neighbours 5 Ge at 2.32–2.41 Å, 5 Nd at 3.08–3.44 Å
Co ×4 at 0.0000 0.0000 0.7500; neighbours 6 Ge at 2.42–2.68 Å, 2 Co at 2.90 Å, 4 Nd at 3.37 Å
Ge ×8 at 0.0000 0.2284 0.2500; neighbours 3 Co at 2.37–2.68 Å, 2 Ge at 2.64 Å, 4 Nd at 3.15–3.17 Å
Ge ×8 at 0.3387 0.5966 0.5000; neighbours 3 Co at 2.32–2.42 Å, 2 Ge at 2.64 Å, 4 Nd at 2.90–3.23 Å
Ge ×4 at 0.0000 0.5000 0.7500; neighbours 4 Co at 2.41 Å, 4 Nd at 3.14 Å
Volume 166.3 Å³ per formula unit, formation energy -6.65 eV per formula unit

---

### TbCl3O12
Space group P6_3/m (No. 176), 32 atoms in the conventional cell
Cell: a = 9.363 Å, c = 5.612 Å
Tb ×2 at 0.3333 0.6667 0.7500; neighbours 9 O at 2.35–2.51 Å
Cl ×6 at 0.3915 0.2986 0.7500; neighbours 4 O at 1.40–1.45 Å
O ×12 at 0.4983 0.3532 0.5429; neighbours 1 Cl at 1.45 Å, 1 Tb at 2.35 Å
O ×6 at 0.2870 0.1269 0.7500; neighbours 1 Cl at 1.40 Å
O ×6 at 0.0839 0.7011 0.7500; neighbours 1 Cl at 1.43 Å, 1 Tb at 2.51 Å
Volume 213.0 Å³ per formula unit, formation energy -9.53 eV per formula unit
Same arrangement of atoms: DyCl3O12, YCl3O12, ErCl3O12, TmCl3O12

---

### Mn5P2O12
Space group P2_12_12_1 (No. 19), 76 atoms in the conventional cell
Cell: a = 5.397 Å, b = 9.116 Å, c = 16.733 Å
Mn ×4 at 0.0475 0.1525 0.1285; neighbours 6 O at 1.87–2.19 Å
Mn ×4 at 0.5438 0.1384 0.0317; neighbours 6 O at 1.88–2.43 Å
Mn ×4 at 0.5675 0.1777 0.2241; neighbours 6 O at 1.85–2.48 Å
Mn ×4 at 0.7083 0.6781 0.9391; neighbours 5 O at 2.01–2.39 Å
Mn ×4 at 0.3933 0.9808 0.8221; neighbours 6 O at 1.81–2.35 Å
P ×4 at 0.6817 0.8418 0.1189; neighbours 4 O at 1.52–1.57 Å
P ×4 at 0.8539 0.0461 0.8647; neighbours 4 O at 1.50–1.57 Å
O ×4 at 0.4249 0.7351 0.8623; neighbours 1 P at 1.52 Å, 2 Mn at 2.06–2.35 Å
O ×4 at 0.7211 0.0126 0.1173; neighbours 1 P at 1.57 Å, 3 Mn at 2.07–2.48 Å
O ×4 at 0.4715 0.8034 0.1754; neighbours 1 P at 1.52 Å, 2 Mn at 2.05–2.39 Å
O ×4 at 0.5901 0.8009 0.0344; neighbours 1 P at 1.54 Å, 2 Mn at 2.05–2.12 Å
O ×4 at 0.8834 0.2138 0.8588; neighbours 1 P at 1.54 Å, 3 Mn at 1.97–2.43 Å
O ×4 at 0.6282 0.0167 0.9184; neighbours 1 P at 1.54 Å, 2 Mn at 2.08–2.24 Å
O ×4 at 0.0951 0.9764 0.8878; neighbours 1 P at 1.50 Å, 1 Mn at 1.95 Å
O ×4 at 0.7509 0.9833 0.7841; neighbours 1 P at 1.57 Å, 2 Mn at 2.03 Å
O ×4 at 0.2489 0.0788 0.2297; neighbours 3 Mn at 1.81–2.12 Å
O ×4 at 0.3525 0.2245 0.8060; neighbours 3 Mn at 1.85–2.25 Å
O ×4 at 0.8727 0.2261 0.0320; neighbours 3 Mn at 1.88–1.99 Å
O ×4 at 0.2530 0.0409 0.0624; neighbours 3 Mn at 1.87–2.01 Å
Volume 205.8 Å³ per formula unit, formation energy -41.99 eV per formula unit

---

### AlTiO3
Space group P-1 (No. 2), 10 atoms in the conventional cell
Cell: a = 4.861 Å, b = 4.891 Å, c = 5.284 Å, α = 65.64 °, β = 63.14 °, γ = 60.70 °
Ti ×2 at 0.6283 0.6387 0.0539; neighbours 6 O at 1.93–2.23 Å, 1 Ti at 2.58 Å
Al ×2 at 0.8478 0.8470 0.4553; neighbours 6 O at 1.85–1.99 Å
O ×2 at 0.5646 0.2180 0.2746; neighbours 2 Al at 1.85–1.95 Å, 2 Ti at 2.00–2.05 Å
O ×2 at 0.2322 0.9410 0.2603; neighbours 2 Al at 1.86–1.96 Å, 2 Ti at 1.93–2.23 Å
O ×2 at 0.9569 0.5457 0.2617; neighbours 2 Al at 1.87–1.99 Å, 2 Ti at 2.02–2.10 Å
Volume 47.4 Å³ per formula unit, formation energy -16.32 eV per formula unit